# Relaxed crystal structures (calculated, from a machine-learned potential, ±1.2 kcal/mol per atom)

FePO4
Space group Pna2_1 (No. 33), 24 atoms in the conventional cell
Cell: a = 9.642 Å, b = 8.246 Å, c = 5.252 Å
Fe ×4 at 0.8839 0.8270 0.7484
P ×4 at 0.8079 0.0310 0.2489
O ×4 at 0.9252 0.1547 0.2122
O ×4 at 0.8294 0.8847 0.0752
O ×4 at 0.8043 0.9734 0.5250
O ×4 at 0.8292 0.6146 0.6860
Volume 104.4 Å³ per formula unit, formation energy −299 kcal/mol

MgTi3O6
Space group C2 (No. 5), 20 atoms in the conventional cell
Cell: a = 14.700 Å, b = 3.101 Å, c = 4.910 Å, β = 93.54 °
Mg ×2 at 0.5000 0.1361 0.5000
Ti ×4 at 0.1749 0.3692 0.6048
Ti ×2 at 0.5000 0.5913 0.0000
O ×4 at 0.0749 0.5802 0.8408
O ×4 at 0.2412 0.8872 0.7135
O ×4 at 0.4210 0.6242 0.6393
Volume 111.7 Å³ per formula unit, formation energy −678 kcal/mol

Mn6O11F
Space group Amm2 (No. 38), 36 atoms in the conventional cell
Cell: a = 2.893 Å, b = 6.195 Å, c = 18.869 Å
Mn ×2 at 0.5000 0.0000 0.9928
Mn ×2 at 0.0000 0.0000 0.8307
Mn ×2 at 0.0000 0.0000 0.5004
Mn ×2 at 0.5000 0.0000 0.6664
Mn ×2 at 0.5000 0.5000 0.8351
Mn ×2 at 0.0000 0.5000 0.6734
O ×2 at 0.0000 0.0000 0.9306
O ×4 at 0.5000 0.8044 0.5007
O ×4 at 0.5000 0.1949 0.8314
O ×4 at 0.5000 0.6929 0.6677
O ×2 at 0.0000 0.0000 0.7300
O ×2 at 0.0000 0.5000 0.8985
O ×2 at 0.0000 0.5000 0.7701
O ×2 at 0.0000 0.0000 0.6018
F ×2 at 0.0000 0.5000 0.5686
Volume 169.1 Å³ per formula unit, formation energy −788 kcal/mol

Lu2CdHg
Space group Fm-3m (No. 225), 16 atoms in the conventional cell
Cell: a = 7.216 Å
Lu ×8 at 0.7500 0.2500 0.7500
Cd ×4 at 0.5000 0.5000 0.5000
Hg ×4 at 0.5000 0.5000 0.0000
Volume 93.9 Å³ per formula unit, formation energy −43 kcal/mol